## Relaxed crystal structures (calculated, machine-learned potential, ±0.03 eV per atom)

### CaFeClO2
Space group Pm (No. 6), 10 atoms in the conventional cell
Cell: a = 3.530 Å, b = 3.377 Å, c = 12.708 Å, β = 91.88 °
Ca ×1; neighbours 5 O at 2.27–2.57 Å, 2 Cl at 2.90 Å
Ca ×1; neighbours 4 O at 2.53 Å, 3 Cl at 2.71–2.75 Å
Fe ×1; neighbours 2 O at 1.75–1.91 Å, 4 Cl at 2.44 Å
Fe ×1; neighbours 4 O at 1.83–1.91 Å
Cl ×1; neighbours 4 Fe at 2.44 Å, 1 Ca at 2.71 Å
Cl ×1; neighbours 4 Ca at 2.75–2.90 Å
O ×1; neighbours 2 Fe at 1.75–1.83 Å
O ×1; neighbours 2 Fe at 1.88 Å, 1 Ca at 2.27 Å
O ×1; neighbours 1 Fe at 1.91 Å, 4 Ca at 2.40–2.57 Å
O ×1; neighbours 1 Fe at 1.91 Å, 4 Ca at 2.53 Å
Volume 75.7 Å³ per formula unit, formation energy -10.18 eV per formula unit

### CaFeClO2
Space group Cm (No. 8), 20 atoms in the conventional cell
Cell: a = 18.834 Å, b = 3.440 Å, c = 5.836 Å, β = 96.64 °
Ca ×2; neighbours 3 O at 2.18–2.28 Å, 2 Cl at 2.82 Å
Ca ×2; neighbours 3 O at 2.22–3.09 Å, 4 Cl at 2.79–2.85 Å
Fe ×2; neighbours 3 O at 1.78–1.91 Å, 1 Cl at 2.32 Å
Fe ×2; neighbours 4 O at 1.80–1.95 Å
Cl ×2; neighbours 1 Fe at 2.32 Å, 2 Ca at 2.85 Å
Cl ×2; neighbours 4 Ca at 2.79–2.82 Å
O ×2; neighbours 3 Fe at 1.91–1.95 Å, 1 Ca at 3.09 Å
O ×2; neighbours 2 Fe at 1.91 Å, 1 Ca at 2.28 Å
O ×2; neighbours 1 Fe at 1.80 Å, 2 Ca at 2.18 Å
O ×2; neighbours 1 Fe at 1.78 Å, 2 Ca at 2.22 Å
Volume 93.9 Å³ per formula unit, formation energy -10.87 eV per formula unit

## Relaxed crystal structure

Ca2GaClO8
Space group P1 (No. 1), 12 atoms in the conventional cell
Cell: a = 6.063 Å, b = 6.066 Å, c = 7.639 Å, α = 89.94 °, β = 66.63 °, γ = 60.02 °
Ca ×1; neighbours 6 O at 2.42 Å, 1 Cl at 2.65 Å
Ca ×1; neighbours 6 O at 2.42 Å, 1 Cl at 2.65 Å
Ga ×1; neighbours 6 O at 1.93 Å
Cl ×1; neighbours 2 Ca at 2.65 Å
O ×1; neighbours 1 Ga at 1.93 Å, 2 Ca at 2.42 Å
O ×1; neighbours 1 Ga at 1.93 Å, 2 Ca at 2.42 Å
O ×1; neighbours 1 Ga at 1.93 Å, 2 Ca at 2.42 Å
O ×1; neighbours 1 Ga at 1.93 Å, 2 Ca at 2.42 Å
O ×1; neighbours 1 Ga at 1.93 Å, 2 Ca at 2.42 Å
O ×1; neighbours 1 Ga at 1.93 Å, 2 Ca at 2.42 Å
O ×1
O ×1
Volume 216.4 Å³ per formula unit, formation energy -7.00 eV per formula unit